## Relaxed crystal structures (computed, ±0.05 eV/atom)

TmLuCu2
Space group Fm-3m (No. 225), 16 atoms in the conventional cell
Cell: a = 6.777 Å
Tm ×4 at 0.5000 0.0000 0.0000; neighbours 8 Cu at 2.93 Å, 6 Lu at 3.39 Å
Lu ×4 at 0.0000 0.5000 0.5000; neighbours 8 Cu at 2.93 Å, 6 Tm at 3.39 Å
Cu ×8 at 0.7500 0.2500 0.7500; neighbours 4 Lu at 2.93 Å, 4 Tm at 2.93 Å
Volume 77.8 Å³ per formula unit, formation energy -0.254 eV/atom
Same arrangement of atoms: YbAgHg2, YZn2Cd, GdYCu2

---

Ni5Ga3Ge2
Space group Cmcm (No. 63), 40 atoms in the conventional cell
Cell: a = 3.874 Å, b = 12.013 Å, c = 11.053 Å
Ga ×8 at 0.5000 0.3307 0.4777; neighbours 6 Ni at 2.40–2.59 Å, 4 Ga at 2.78–2.82 Å
Ga ×4 at 0.0000 0.5000 0.5000; neighbours 6 Ni at 2.40–2.44 Å, 2 Ge at 2.80 Å, 4 Ga at 2.82 Å
Ni ×8 at 0.5000 0.1584 0.3677; neighbours 4 Ga at 2.40–2.59 Å, 3 Ge at 2.41–2.69 Å, 4 Ni at 2.52–2.60 Å
Ni ×8 at 0.0000 0.0196 0.3681; neighbours 3 Ge at 2.44–2.63 Å, 4 Ga at 2.44–2.57 Å, 5 Ni at 2.54–2.95 Å
Ni ×4 at 0.5000 0.3384 0.2500; neighbours 4 Ge at 2.44–2.48 Å, 2 Ga at 2.52 Å, 4 Ni at 2.52 Å
Ge ×4 at 0.0000 0.2099 0.2500; neighbours 8 Ni at 2.41–2.63 Å
Ge ×4 at 0.0000 0.4621 0.2500; neighbours 8 Ni at 2.44–2.69 Å, 2 Ga at 2.80 Å
Volume 128.6 Å³ per formula unit, formation energy -0.414 eV/atom

---

CaAl2Si4O12
Space group C2/c (No. 15), 76 atoms in the conventional cell
Cell: a = 5.196 Å, b = 8.554 Å, c = 18.536 Å, β = 93.71 °
Ca ×4 at 0.5000 0.3033 0.2500; neighbours 6 O at 2.34–2.60 Å
Al ×8 at 0.7603 0.9218 0.0057; neighbours 6 O at 1.86–2.02 Å
Si ×8 at 0.5641 0.6594 0.1255; neighbours 5 O at 1.64–1.85 Å
Si ×8 at 0.4319 0.0184 0.3567; neighbours 4 O at 1.59–1.64 Å
O ×8 at 0.9743 0.9871 0.4290; neighbours 1 Si at 1.79 Å, 2 Al at 1.86–2.02 Å
O ×8 at 0.2020 0.1399 0.3286; neighbours 2 Si at 1.64–1.68 Å, 1 Ca at 2.60 Å
O ×8 at 0.3106 0.0846 0.1793; neighbours 2 Si at 1.63–1.70 Å, 1 Ca at 2.45 Å
O ×8 at 0.6235 0.7469 0.0498; neighbours 1 Si at 1.64 Å, 2 Al at 1.87–1.89 Å
O ×8 at 0.4679 0.0457 0.4418; neighbours 1 Si at 1.59 Å, 2 Al at 1.89–1.90 Å
O ×8 at 0.6319 0.8460 0.1730; neighbours 2 Si at 1.60–1.85 Å, 1 Ca at 2.34 Å
Volume 205.5 Å³ per formula unit, formation energy -3.194 eV/atom

---

CsMg14LaO16
Space group Pm (No. 6), 32 atoms in the conventional cell
Cell: a = 8.285 Å, b = 4.079 Å, c = 11.169 Å, β = 95.37 °
Cs ×1 at 0.4290 0.0000 0.9313; neighbours 10 O at 2.76–3.98 Å
La ×1 at 0.9722 0.0000 0.9483; neighbours 5 O at 2.23–2.85 Å
Mg ×1 at 0.0092 0.0000 0.4923; neighbours 6 O at 2.01–2.32 Å
Mg ×1 at 0.5071 0.0000 0.4803; neighbours 6 O at 1.98–2.20 Å
Mg ×1 at 0.2280 0.5000 0.0947; neighbours 5 O at 1.91–2.18 Å
Mg ×1 at 0.6863 0.5000 0.1064; neighbours 4 O at 1.87–2.16 Å
Mg ×1 at 0.2591 0.5000 0.4860; neighbours 6 O at 2.04–2.20 Å
Mg ×1 at 0.7590 0.5000 0.4868; neighbours 6 O at 2.04–2.30 Å
Mg ×1 at 0.0424 0.5000 0.7065; neighbours 6 O at 2.04–2.38 Å
Mg ×1 at 0.5317 0.5000 0.6700; neighbours 5 O at 2.04–2.07 Å
Mg ×1 at 0.9886 0.5000 0.3117; neighbours 5 O at 2.02–2.07 Å
Mg ×1 at 0.4791 0.5000 0.2829; neighbours 6 O at 2.05–2.27 Å
Mg ×1 at 0.2823 0.0000 0.6689; neighbours 5 O at 2.00–2.13 Å
Mg ×1 at 0.7775 0.0000 0.6703; neighbours 5 O at 2.00–2.11 Å
Mg ×1 at 0.2280 0.0000 0.2815; neighbours 6 O at 2.04–2.31 Å
Mg ×1 at 0.7375 0.0000 0.2871; neighbours 6 O at 2.03–2.41 Å
O ×1 at 0.0325 0.0000 0.7013; neighbours 5 Mg at 2.04–2.32 Å, 1 La at 2.85 Å, 1 Cs at 3.98 Å
O ×1 at 0.5332 0.0000 0.6780; neighbours 5 Mg at 2.03–2.20 Å, 1 Cs at 3.03 Å
O ×1 at 0.9839 0.0000 0.3114; neighbours 5 Mg at 2.01–2.08 Å
O ×1 at 0.4885 0.0000 0.3027; neighbours 5 Mg at 1.98–2.15 Å
O ×1 at 0.2874 0.5000 0.6812; neighbours 5 Mg at 2.04–2.17 Å, 2 Cs at 3.57 Å
O ×1 at 0.7820 0.5000 0.6937; neighbours 5 Mg at 2.06–2.30 Å
O ×1 at 0.2270 0.5000 0.2879; neighbours 6 Mg at 2.02–2.20 Å
O ×1 at 0.7415 0.5000 0.2845; neighbours 6 Mg at 2.00–2.25 Å
O ×1 at 0.0863 0.5000 0.9203; neighbours 2 Mg at 2.18–2.38 Å, 2 La at 2.28 Å, 2 Cs at 3.49 Å
O ×1 at 0.4596 0.5000 0.0986; neighbours 3 Mg at 1.87–2.05 Å, 2 Cs at 2.76 Å
O ×1 at 0.0085 0.5000 0.4975; neighbours 6 Mg at 2.04–2.33 Å
O ×1 at 0.5109 0.5000 0.4868; neighbours 6 Mg at 2.04–2.27 Å
O ×1 at 0.1696 0.0000 0.0988; neighbours 3 Mg at 2.05–2.10 Å, 1 La at 2.23 Å, 1 Cs at 2.98 Å
O ×1 at 0.7545 0.0000 0.0725; neighbours 3 Mg at 2.16–2.41 Å, 1 La at 2.38 Å, 1 Cs at 2.99 Å
O ×1 at 0.2571 0.0000 0.4892; neighbours 6 Mg at 2.00–2.31 Å
O ×1 at 0.7604 0.0000 0.4907; neighbours 6 Mg at 2.00–2.26 Å
Volume 375.8 Å³ per formula unit, formation energy -2.896 eV/atom

## Relaxed crystal structure (±0.04 eV per atom)

Lu6UO12
Space group R-3 (No. 148), 57 atoms in the conventional cell
Cell: a = 9.756 Å, c = 9.150 Å
Lu ×18 at 0.0355 0.7855 0.6405
U ×3 at 0.6667 0.3333 0.3333
O ×18 at 0.0284 0.8100 0.3959
O ×18 at 0.4972 0.8637 0.5511
Volume 251.4 Å³ per formula unit, formation energy -74.02 eV per formula unit

## Crystal structures of Lu2V2O7 (±1.7 kcal/mol)

A) Fd-3m, 120.3 Å³ per formula unit, energy above the lowest 0.0 kcal/mol
   Lu: 8 O at 2.14–2.41 Å
   V: 6 O at 1.92 Å
   O: 4 Lu at 2.14 Å
   O: 2 V at 1.92 Å, 2 Lu at 2.41 Å

B) Fdd2, 120.5 Å³ per formula unit, energy above the lowest 0.0 kcal/mol
   Lu: 8 O at 2.14–2.44 Å
   V: 6 O at 1.85–2.00 Å
   O: 2 V at 1.90–1.95 Å, 2 Lu at 2.38–2.44 Å
   O: 4 Lu at 2.14 Å
   O: 2 V at 1.92 Å, 2 Lu at 2.42 Å
   O: 2 V at 1.93 Å, 2 Lu at 2.39 Å
   O: 2 V at 1.85–2.00 Å, 2 Lu at 2.40–2.42 Å

## Crystal structures of LuVO4 (±7 meV/atom)

1) I4_1/amd, 76.2 Å³ per formula unit, energy above the lowest 0 meV/atom
   Lu: 8 O at 2.24–2.40 Å
   V: 4 O at 1.71 Å
   O: 1 V at 1.71 Å, 2 Lu at 2.24–2.40 Å

2) I4_1/a, 67.5 Å³ per formula unit, energy above the lowest 15 meV/atom
   Lu: 8 O at 2.30–2.33 Å
   V: 4 O at 1.72 Å
   O: 1 V at 1.72 Å, 2 Lu at 2.30–2.33 Å

## Crystal structures of Lu4V4O13 (±3 kcal/mol)

A) P1, 253.8 Å³ per formula unit, relative energy 0.0 kcal/mol; a = 6.956 Å, b = 7.518 Å, c = 11.253 Å, α = 107.8 °, β = 92.4 °, γ = 112.9 °
   Lu: 6 to 8 O at 2.08–3.05 Å
   V: 5 to 6 O at 1.72–2.36 Å
   O: 0 to 4 V at 1.72–2.36 Å, 0 to 4 Lu at 2.08–3.05 Å

B) R3m, 239.2 Å³ per formula unit, relative energy 37.7 kcal/mol; a = 7.018 Å, c = 16.829 Å
   Lu: 7 O at 2.11–2.40 Å
   V: 6 O at 1.86–2.00 Å
   O: 0 to 2 V at 1.86–2.00 Å, 2 to 4 Lu at 2.11–2.40 Å

## Relaxed crystal structure (±0.7 kcal/mol per atom)

### Lu2V2O7
Space group Fdd2 (No. 43), 88 atoms in the conventional cell
Cell: a = 9.881 Å, b = 9.881 Å, c = 9.874 Å
Lu ×16; neighbours 8 O at 2.14–2.44 Å
V ×16; neighbours 6 O at 1.85–2.00 Å
O ×16; neighbours 2 V at 1.90–1.95 Å, 2 Lu at 2.38–2.44 Å
O ×8; neighbours 4 Lu at 2.14 Å
O ×8; neighbours 2 V at 1.92 Å, 2 Lu at 2.42 Å
O ×8; neighbours 2 V at 1.93 Å, 2 Lu at 2.39 Å
O ×16; neighbours 2 V at 1.85–2.00 Å, 2 Lu at 2.40–2.42 Å
Volume 120.5 Å³ per formula unit, formation energy -812 kcal/mol